Crystal structures (computed, machine-learned potential, ±0.05 eV per atom)

YbTbRh2
Space group Fm-3m (No. 225), 16 atoms in the conventional cell
Cell: a = 6.742 Å
Tb ×4 at 0.0000 0.0000 0.0000; neighbours 8 Rh at 2.92 Å, 6 Yb at 3.37 Å, 12 Tb at 4.77 Å
Yb ×4 at 0.0000 0.0000 0.5000; neighbours 8 Rh at 2.92 Å, 6 Tb at 3.37 Å
Rh ×8 at 0.2500 0.2500 0.7500; neighbours 4 Yb at 2.92 Å, 4 Tb at 2.92 Å, 6 Rh at 3.37 Å
Volume 76.6 Å³ per formula unit, formation energy -2.85 eV per formula unit
Same arrangement of atoms: TaFe2Ge, PaTc2In, ErNbOs2, PmRh2Tl

Rb2AgPrCl6
Space group Fm-3m (No. 225), 40 atoms in the conventional cell
Cell: a = 10.737 Å
Rb ×8 at 0.7500 0.7500 0.2500; neighbours 12 Cl at 3.80 Å
Pr ×4 at 0.0000 0.0000 0.0000; neighbours 6 Cl at 2.69 Å
Ag ×4 at 0.0000 0.0000 0.5000; neighbours 6 Cl at 2.68 Å
Cl ×24 at 0.2493 0.0000 0.5000; neighbours 1 Ag at 2.68 Å, 1 Pr at 2.69 Å, 4 Rb at 3.80 Å
Volume 309.4 Å³ per formula unit, formation energy -20.87 eV per formula unit
Same arrangement of atoms: Rb2LuAuCl6, Cs2TlYCl6, Cs2KCeF6, Rb2NaInCl6

Mg149Ti
Space group P-6m2 (No. 187), 150 atoms in the conventional cell
Cell: a = 15.885 Å, c = 15.535 Å
Mg ×6 at 0.9351 0.6670 0.5000; neighbours 12 Mg at 3.16–3.23 Å
Mg ×6 at 0.3339 0.8625 0.5000; neighbours 11 Mg at 3.09–3.23 Å, 1 Ti at 3.11 Å
Mg ×3 at 0.9331 0.8663 0.5000; neighbours 12 Mg at 3.17–3.19 Å
Mg ×3 at 0.7339 0.8670 0.5000; neighbours 12 Mg at 3.16–3.23 Å
Mg ×3 at 0.5333 0.0666 0.5000; neighbours 12 Mg at 3.17–3.21 Å
Mg ×3 at 0.5331 0.2665 0.5000; neighbours 12 Mg at 3.17–3.19 Å
Mg ×6 at 0.3985 0.7969 0.6627; neighbours 11 Mg at 3.10–3.21 Å, 1 Ti at 3.10 Å
Mg ×6 at 0.5996 0.7998 0.6661; neighbours 12 Mg at 3.16–3.19 Å
Mg ×6 at 0.3998 0.1999 0.6666; neighbours 12 Mg at 3.17 Å
Mg ×2 at 0.0000 0.0000 0.6667; neighbours 12 Mg at 3.17 Å
Mg ×12 at 0.5999 0.0001 0.6667; neighbours 12 Mg at 3.16–3.21 Å
Mg ×12 at 0.0002 0.7998 0.6668; neighbours 12 Mg at 3.17–3.19 Å
Mg ×6 at 0.6001 0.2003 0.6669; neighbours 12 Mg at 3.17 Å
Mg ×12 at 0.5328 0.8663 0.8320; neighbours 12 Mg at 3.16–3.21 Å
Mg ×12 at 0.9334 0.6666 0.8333; neighbours 12 Mg at 3.17 Å
Mg ×6 at 0.9333 0.8666 0.8334; neighbours 12 Mg at 3.17 Å
Mg ×2 at 0.3333 0.6667 0.8336; neighbours 12 Mg at 3.17–3.20 Å
Mg ×6 at 0.7331 0.8666 0.8336; neighbours 12 Mg at 3.17–3.19 Å
Mg ×6 at 0.5335 0.0669 0.8337; neighbours 12 Mg at 3.17–3.18 Å
Mg ×6 at 0.5334 0.2667 0.8336; neighbours 12 Mg at 3.17 Å
Mg ×3 at 0.2002 0.7998 0.0000; neighbours 12 Mg at 3.17–3.19 Å
Mg ×3 at 0.4001 0.8001 0.0000; neighbours 12 Mg at 3.17 Å
Mg ×6 at 0.0002 0.8003 0.0000; neighbours 12 Mg at 3.17 Å
Mg ×6 at 0.3997 0.9996 0.0000; neighbours 12 Mg at 3.17–3.19 Å
Mg ×1 at 0.0000 0.0000 0.0000; neighbours 12 Mg at 3.17 Å
Mg ×3 at 0.8002 0.1998 0.0000; neighbours 12 Mg at 3.17 Å
Mg ×3 at 0.5999 0.1999 0.0000; neighbours 12 Mg at 3.17–3.18 Å
Ti ×1 at 0.3333 0.6667 0.5000; neighbours 12 Mg at 3.10 Å
Volume 3394.7 Å³ per formula unit, formation energy 0.70 eV per formula unit
Same arrangement of atoms: Mg149V, Mg149Tc, Mg149Ru, Mg149Cd

Li5Ce5Si4N12
Space group P-4b2 (No. 117), 52 atoms in the conventional cell
Cell: a = 10.897 Å, c = 5.532 Å
Li ×8 at 0.2929 0.8856 0.8551; neighbours 4 N at 2.01–2.21 Å
Li ×2 at 0.5000 0.0000 0.0000; neighbours 4 N at 2.16 Å
Ce ×8 at 0.3778 0.6176 0.7322; neighbours 7 N at 2.45–2.96 Å
Ce ×2 at 0.5000 0.0000 0.5000; neighbours 6 N at 2.49–2.66 Å
Si ×8 at 0.6101 0.7672 0.7628; neighbours 4 N at 1.72–1.76 Å
N ×8 at 0.4680 0.8328 0.8013; neighbours 1 Si at 1.72 Å, 3 Li at 2.01–2.16 Å, 2 Ce at 2.49–2.57 Å
N ×8 at 0.6052 0.6065 0.7338; neighbours 1 Si at 1.76 Å, 1 Li at 2.15 Å, 4 Ce at 2.45–2.96 Å
N ×4 at 0.2137 0.7137 0.0000; neighbours 2 Si at 1.74 Å, 2 Li at 2.21 Å, 2 Ce at 2.55 Å
N ×4 at 0.6728 0.8272 0.5000; neighbours 2 Si at 1.73 Å, 3 Ce at 2.65–2.66 Å
Volume 328.5 Å³ per formula unit, formation energy -34.68 eV per formula unit
Same arrangement of atoms: Li5La5Si4N12

LuMoBrO4
Space group P-1 (No. 2), 28 atoms in the conventional cell
Cell: a = 6.848 Å, b = 7.128 Å, c = 10.603 Å, α = 102.74 °, β = 107.56 °, γ = 95.36 °
Lu ×2 at 0.6618 0.0985 0.7299; neighbours 5 O at 2.22–3.15 Å, 3 Br at 2.83–2.85 Å
Lu ×2 at 0.3786 0.6664 0.7682; neighbours 6 O at 2.20–2.33 Å, 1 Br at 2.93 Å
Mo ×2 at 0.7283 0.8167 0.1337; neighbours 4 O at 1.74–1.82 Å
Mo ×2 at 0.7716 0.5853 0.6263; neighbours 4 O at 1.74–1.83 Å
Br ×2 at 0.2637 0.0073 0.5223; neighbours 2 Lu at 2.83–2.85 Å
Br ×2 at 0.1882 0.7192 0.9841; neighbours 2 Lu at 2.84–2.93 Å
O ×2 at 0.6597 0.7340 0.9563; neighbours 1 Mo at 1.74 Å, 1 Lu at 2.24 Å
O ×2 at 0.9966 0.8926 0.2054; neighbours 1 Mo at 1.74 Å, 1 Lu at 2.22 Å
O ×2 at 0.6477 0.6290 0.1998; neighbours 1 Mo at 1.76 Å, 2 Lu at 2.20–3.15 Å
O ×2 at 0.4099 0.9896 0.8172; neighbours 1 Mo at 1.82 Å, 2 Lu at 2.22–2.34 Å
O ×2 at 0.0383 0.6567 0.6681; neighbours 1 Mo at 1.74 Å, 1 Lu at 2.24 Å
O ×2 at 0.7284 0.3929 0.6980; neighbours 1 Mo at 1.75 Å, 1 Lu at 2.23 Å
O ×2 at 0.6674 0.5036 0.4467; neighbours 1 Mo at 1.76 Å, 1 Lu at 2.24 Å
O ×2 at 0.6540 0.7792 0.7033; neighbours 1 Mo at 1.83 Å, 2 Lu at 2.22–2.33 Å
Volume 118.5 Å³ per formula unit, formation energy -17.81 eV per formula unit

Ca4N4Se
Space group Pnma (No. 62), 36 atoms in the conventional cell
Cell: a = 12.917 Å, b = 3.585 Å, c = 13.376 Å
Ca ×4 at 0.5064 0.7500 0.6146; neighbours 6 N at 2.23–2.55 Å
Ca ×4 at 0.2655 0.7500 0.5325; neighbours 5 N at 2.21–2.55 Å, 2 Se at 2.94 Å
Ca ×4 at 0.9611 0.7500 0.3664; neighbours 4 N at 2.47–2.55 Å, 3 Se at 2.94–3.21 Å
Ca ×4 at 0.7420 0.7500 0.2405; neighbours 5 N at 2.30–2.63 Å, 2 Se at 3.05 Å
Se ×4 at 0.8654 0.7500 0.5876; neighbours 7 Ca at 2.94–3.21 Å
N ×4 at 0.1663 0.7500 0.6668; neighbours 1 N at 1.35 Å, 5 Ca at 2.21–2.48 Å
N ×4 at 0.6336 0.7500 0.3771; neighbours 1 N at 1.32 Å, 5 Ca at 2.30–2.55 Å
N ×4 at 0.5942 0.7500 0.4679; neighbours 1 N at 1.32 Å, 5 Ca at 2.27–2.55 Å
N ×4 at 0.1089 0.7500 0.7513; neighbours 1 N at 1.35 Å, 5 Ca at 2.23–2.63 Å
Volume 154.9 Å³ per formula unit, formation energy -8.11 eV per formula unit

ZnDy2Te2S2O14
Space group P-1 (No. 2), 21 atoms in the conventional cell
Cell: a = 5.226 Å, b = 7.799 Å, c = 8.042 Å, α = 63.88 °, β = 73.17 °, γ = 85.20 °
Dy ×2 at 0.9221 0.7485 0.9841; neighbours 8 O at 2.25–2.52 Å
Zn ×1 at 0.0000 0.0000 0.5000; neighbours 6 O at 2.02–2.12 Å
Te ×2 at 0.4862 0.7278 0.6605; neighbours 3 O at 1.87–1.89 Å
S ×2 at 0.2411 0.7527 0.2524; neighbours 4 O at 1.46–1.49 Å
O ×2 at 0.1151 0.5904 0.2539; neighbours 1 S at 1.47 Å, 1 Dy at 2.44 Å
O ×2 at 0.1293 0.7683 0.4338; neighbours 1 S at 1.46 Å, 1 Zn at 2.11 Å
O ×2 at 0.5308 0.7333 0.2196; neighbours 1 S at 1.47 Å, 1 Dy at 2.32 Å
O ×2 at 0.1799 0.9234 0.0892; neighbours 1 S at 1.49 Å, 2 Dy at 2.41–2.52 Å
O ×2 at 0.2513 0.5597 0.8935; neighbours 1 Te at 1.87 Å, 2 Dy at 2.31–2.34 Å
O ×2 at 0.7219 0.8058 0.7524; neighbours 1 Te at 1.87 Å, 1 Zn at 2.12 Å, 1 Dy at 2.25 Å
O ×2 at 0.2518 0.9243 0.6671; neighbours 1 Te at 1.89 Å, 1 Zn at 2.02 Å, 1 Dy at 2.47 Å
Volume 281.4 Å³ per formula unit, formation energy -45.77 eV per formula unit

MgSi2
Space group P1 (No. 1), 12 atoms in the conventional cell
Cell: a = 3.682 Å, b = 6.100 Å, c = 10.416 Å, α = 101.00 °, β = 92.73 °, γ = 98.02 °
Mg ×1 at 0.0497 0.9832 0.1105; neighbours 5 Si at 2.66–2.94 Å, 3 Mg at 3.27–3.47 Å
Mg ×1 at 0.3911 0.5991 0.9029; neighbours 6 Si at 2.75–2.99 Å, 2 Mg at 3.30–3.47 Å
Mg ×1 at 0.8818 0.5705 0.5919; neighbours 6 Si at 2.71–2.97 Å, 1 Mg at 3.25 Å
Mg ×1 at 0.2282 0.9100 0.4088; neighbours 6 Si at 2.70–2.98 Å, 2 Mg at 3.25–3.27 Å
Si ×1 at 0.9490 0.8942 0.8306; neighbours 3 Si at 2.36–2.56 Å, 4 Mg at 2.77–2.86 Å
Si ×1 at 0.6049 0.3462 0.1064; neighbours 4 Si at 2.35–2.59 Å, 3 Mg at 2.80–2.99 Å
Si ×1 at 0.2849 0.4588 0.3792; neighbours 3 Si at 2.37–2.56 Å, 3 Mg at 2.75–2.96 Å
Si ×1 at 0.3812 0.2754 0.6793; neighbours 3 Si at 2.36–2.52 Å, 3 Mg at 2.71–2.97 Å
Si ×1 at 0.1671 0.5880 0.1634; neighbours 3 Si at 2.35–2.56 Å, 3 Mg at 2.66–2.89 Å
Si ×1 at 0.5146 0.1393 0.8878; neighbours 4 Si at 2.36–2.52 Å, 1 Mg at 2.88 Å
Si ×1 at 0.8222 0.0293 0.6173; neighbours 3 Si at 2.36–2.56 Å, 3 Mg at 2.74–2.92 Å
Si ×1 at 0.7258 0.2060 0.3216; neighbours 3 Si at 2.37–2.59 Å, 3 Mg at 2.70–2.98 Å
Volume 56.7 Å³ per formula unit, formation energy 0.47 eV per formula unit